Lowest-energy products of mixtures of solids, 0 K (calculated)

AsBr3 + TaBr5: no products of lower energy found
Lu2O3 + OsO2: no products of lower energy found
IrF4 + 2 Hg -> Ir + 2 HgF2   -53 ± 3 kcal/mol
EuTe + W: no products of lower energy found
3 CoCl2 + 2 Ho -> 3 Co + 2 HoCl3   -237 ± 5 kcal/mol
HfCl4 + NaCl: no products of lower energy found